## Polymorphs of CaBiCO4F (computed, ±5 kJ/mol)

a) Pcca, 95.7 Å³ per formula unit, energy above the lowest 0.0 kJ/mol
   Ca: 4 F at 2.28–2.35 Å, 4 O at 2.44 Å
   Bi: 8 O at 2.27–2.79 Å
   C: 3 O at 1.27–1.31 Å
   O: 0 to 1 C at 1.27–1.31 Å, 0 to 2 Ca at 2.44 Å, 0 to 4 Bi at 2.27–2.79 Å
   F: 4 Ca at 2.28–2.35 Å
b) C2, 98.3 Å³ per formula unit, energy above the lowest 21.6 kJ/mol
   Ca: 4 F at 2.32–2.35 Å, 4 O at 2.36–2.50 Å
   Bi: 7 O at 2.22–2.81 Å
   C: 3 O at 1.27–1.30 Å
   O: 0 to 1 C at 1.27–1.30 Å, 0 to 2 Ca at 2.36–2.50 Å, 0 to 4 Bi at 2.22–2.81 Å
   F: 4 Ca at 2.32–2.35 Å

---

## Polymorphs of CaBiO3 (±3 kJ/mol)

1) P2_1/c, 70.7 Å³ per formula unit, relative energy 0.9 kJ/mol; a = 5.713 Å, b = 5.994 Å, c = 10.014 Å, β = 124.5 °
   Ca: 8 O at 2.33–3.10 Å
   Bi: 6 O at 2.08–2.36 Å
   O: 2 Bi at 2.08–2.36 Å, 2 to 3 Ca at 2.33–3.10 Å
2) P-1, 72.9 Å³ per formula unit, relative energy 16.7 kJ/mol; a = 5.838 Å, b = 6.071 Å, c = 8.256 Å, α = 86.9 °, β = 89.9 °, γ = 86.4 °
   Ca: 6 O at 2.24–2.53 Å
   Bi: 6 O at 2.04–2.71 Å
   O: 2 Bi at 2.04–2.71 Å, 2 Ca at 2.24–2.53 Å
3) R3, 73.1 Å³ per formula unit, relative energy 0.0 kJ/mol; a = 5.825 Å, c = 14.924 Å
   Ca: 6 O at 2.26–2.45 Å
   Bi: 6 O at 2.09–2.42 Å
   O: 2 Bi at 2.09–2.42 Å, 2 Ca at 2.26–2.45 Å

---

## Polymorphs of CaBiSnO5 (±7 meV/atom)

A) Pc, 131.5 Å³ per formula unit, relative energy 54 meV/atom
   Ca: 6 O at 2.24–2.63 Å
   Sn: 5 O at 1.93–2.57 Å
   Bi: 6 O at 2.06–2.64 Å
   O: 0 to 2 Sn at 1.93–2.57 Å, 1 to 2 Bi at 2.06–2.64 Å, 1 to 2 Ca at 2.24–2.63 Å

B) P2_1/c, 109.1 Å³ per formula unit, relative energy 0 meV/atom
   Ca: 7 O at 2.27–2.49 Å
   Sn: 6 O at 2.01–2.34 Å
   Bi: 5 to 6 O at 2.09–2.85 Å
   O: 0 to 2 Sn at 2.01–2.34 Å, 0 to 2 Bi at 2.09–2.85 Å, 0 to 2 Ca at 2.27–2.49 Å